# MFeAl in Amm2 (No. 38): M = Sm, Tb, Ho and Er (computed, machine-learned potential, ±0.05 eV/atom)

| compound | a (Å) | b (Å) | c (Å) | formation energy from the elements (eV/atom) |
| --- | --- | --- | --- | --- |
| SmFeAl | 8.812 | 5.446 | 9.303 | -0.269 |
| TbFeAl | 8.746 | 5.398 | 9.219 | -0.299 |
| HoFeAl | 8.688 | 5.364 | 9.164 | -0.327 |
| ErFeAl | 8.665 | 5.348 | 9.138 | -0.335 |

# Relaxed crystal structures (±1.5 kcal/mol per atom)

UFe4Al7Ga
Space group Imm2 (No. 44), 26 atoms in the conventional cell
Cell: a = 5.156 Å, b = 8.686 Å, c = 8.687 Å
U ×2 at 0.0000 0.0000 0.0000; neighbours 8 Fe at 3.01–3.26 Å, 1 Ga at 3.07 Å, 11 Al at 3.07–3.34 Å
Al ×8 at 0.7494 0.7491 0.2511; neighbours 4 Fe at 2.53–2.60 Å, 5 Al at 2.57–2.69 Å, 1 Ga at 2.68 Å, 2 U at 3.32–3.34 Å
Al ×4 at 0.5000 0.1462 0.5012; neighbours 5 Al at 2.54–2.68 Å, 4 Fe at 2.66–3.00 Å, 1 U at 3.07 Å
Al ×2 at 0.0000 0.0000 0.6408; neighbours 1 Ga at 2.50 Å, 4 Al at 2.69 Å, 4 Fe at 2.81–3.05 Å, 1 U at 3.12 Å
Ga ×2 at 0.0000 0.0000 0.3534; neighbours 5 Al at 2.50–2.68 Å, 4 Fe at 2.81–3.08 Å, 1 U at 3.07 Å
Fe ×4 at 0.0000 0.6781 0.5014; neighbours 3 Fe at 2.49–3.09 Å, 7 Al at 2.60–3.05 Å, 2 U at 3.01 Å, 1 Ga at 3.08 Å
Fe ×2 at 0.5000 0.0000 0.2261; neighbours 2 Fe at 2.49 Å, 6 Al at 2.54–2.71 Å, 2 Ga at 2.81 Å, 2 U at 3.24 Å
Fe ×2 at 0.5000 0.0000 0.7701; neighbours 8 Al at 2.53–2.81 Å, 2 Fe at 2.54 Å, 2 U at 3.26 Å
Volume 194.5 Å³ per formula unit, formation energy -55 kcal/mol

GdFe4Al8
Space group I4/mmm (No. 139), 26 atoms in the conventional cell
Cell: a = 8.722 Å, c = 5.022 Å
Gd ×2 at 0.0000 0.0000 0.0000; neighbours 12 Al at 2.98–3.17 Å, 8 Fe at 3.33 Å
Al ×8 at 0.0000 0.3415 0.0000; neighbours 4 Fe at 2.64 Å, 5 Al at 2.72–2.79 Å, 1 Gd at 2.98 Å
Al ×8 at 0.0000 0.7778 0.5000; neighbours 4 Fe at 2.53 Å, 6 Al at 2.72–2.79 Å, 2 Gd at 3.17 Å
Fe ×8 at 0.7500 0.7500 0.2500; neighbours 2 Fe at 2.51 Å, 8 Al at 2.53–2.64 Å, 2 Gd at 3.33 Å
Volume 191.0 Å³ per formula unit, formation energy -116 kcal/mol
Same arrangement of atoms: PrCu4Al8, CaCu4Al8, ErFe4Al8, TbMn4Al8

GdFe6Al6
Space group Immm (No. 71), 26 atoms in the conventional cell
Cell: a = 4.995 Å, b = 8.563 Å, c = 8.653 Å
Gd ×2 at 0.5000 0.5000 0.5000; neighbours 8 Al at 2.89–3.01 Å, 12 Fe at 3.23–3.29 Å
Al ×4 at 0.0000 0.0000 0.6531; neighbours 6 Fe at 2.59–2.62 Å, 3 Al at 2.65–2.82 Å, 1 Gd at 3.00 Å
Al ×4 at 0.5000 0.1619 0.5000; neighbours 6 Fe at 2.61–2.63 Å, 3 Al at 2.77–2.99 Å, 1 Gd at 2.89 Å
Al ×4 at 0.5000 0.0000 0.1943; neighbours 6 Fe at 2.52–2.65 Å, 4 Al at 2.82–2.99 Å, 2 Gd at 3.01 Å
Fe ×8 at 0.2500 0.2500 0.7500; neighbours 4 Fe at 2.50 Å, 6 Al at 2.52–2.62 Å, 2 Gd at 3.29 Å
Fe ×4 at 0.0000 0.7399 0.5000; neighbours 4 Fe at 2.50 Å, 6 Al at 2.59–2.65 Å, 2 Gd at 3.23 Å
Volume 185.0 Å³ per formula unit, formation energy -99 kcal/mol

Fe2AlGe
Space group P4/mmm (No. 123), 4 atoms in the conventional cell
Cell: a = 4.028 Å, c = 2.885 Å
Al ×1 at 0.5000 0.5000 0.5000; neighbours 8 Fe at 2.48 Å, 4 Ge at 2.85 Å, 2 Al at 2.88 Å
Fe ×2 at 0.5000 0.0000 0.0000; neighbours 4 Al at 2.48 Å, 4 Ge at 2.48 Å, 6 Fe at 2.85–2.88 Å
Ge ×1 at 0.0000 0.0000 0.5000; neighbours 8 Fe at 2.48 Å, 4 Al at 2.85 Å
Volume 46.8 Å³ per formula unit, formation energy -13 kcal/mol
Same arrangement of atoms: Zr2TcCu, Sc2CuTl, Hf2MoZn, MgSc2Ag

NaAl5FeH10P4O24
Space group C2/c (No. 15), 180 atoms in the conventional cell
Cell: a = 24.993 Å, b = 5.033 Å, c = 13.372 Å, β = 110.83 °
Na ×4 at 0.0000 0.1501 0.2500; neighbours 8 O at 2.32–2.65 Å
Al ×8 at 0.6406 0.7252 0.3499; neighbours 6 O at 1.82–1.96 Å
Al ×8 at 0.6515 0.5189 0.1088; neighbours 6 O at 1.85–1.95 Å
Al ×4 at 0.0000 0.0000 0.0000; neighbours 6 O at 1.87–1.93 Å
Fe ×4 at 0.7500 0.7500 0.5000; neighbours 6 O at 2.03–2.15 Å
P ×8 at 0.9196 0.7253 0.1069; neighbours 4 O at 1.52–1.55 Å
P ×8 at 0.7843 0.7342 0.1732; neighbours 4 O at 1.50–1.54 Å
H ×8 at 0.6459 0.9228 0.1949; neighbours 1 O at 0.98 Å
H ×8 at 0.8437 0.6074 0.4754; neighbours 1 O at 0.98 Å
H ×8 at 0.9250 0.7840 0.3680; neighbours 1 O at 0.96 Å
H ×8 at 0.5046 0.9638 0.0933; neighbours 1 O at 0.98 Å
H ×8 at 0.5636 0.7920 0.1402; neighbours 1 O at 1.01 Å
O ×8 at 0.7921 0.9984 0.1216; neighbours 1 P at 1.54 Å, 1 Al at 1.95 Å, 1 Fe at 2.03 Å
O ×8 at 0.7225 0.6888 0.1573; neighbours 1 P at 1.50 Å, 1 Al at 1.87 Å
O ×8 at 0.5792 0.9559 0.3400; neighbours 1 P at 1.53 Å, 1 Al at 1.89 Å, 1 Na at 2.46 Å
O ×8 at 0.6296 0.7518 0.2039; neighbours 1 H at 0.98 Å, 2 Al at 1.88–1.95 Å
O ×8 at 0.9789 0.7814 0.0989; neighbours 1 P at 1.55 Å, 1 Al at 1.93 Å, 1 Na at 2.65 Å
O ×8 at 0.5744 0.6270 0.5678; neighbours 1 H at 0.96 Å, 2 Al at 1.87–1.95 Å
O ×8 at 0.8050 0.5053 0.1191; neighbours 1 P at 1.54 Å, 1 Al at 1.90 Å, 1 Fe at 2.13 Å
O ×8 at 0.5209 0.7842 0.1022; neighbours 2 H at 0.98–1.01 Å, 1 Al at 1.92 Å, 1 Na at 2.32 Å
O ×8 at 0.8241 0.7446 0.2906; neighbours 1 P at 1.53 Å, 1 Al at 1.87 Å
O ×8 at 0.9085 0.9436 0.1767; neighbours 1 P at 1.53 Å, 1 Al at 1.82 Å, 1 Na at 2.38 Å
O ×8 at 0.6256 0.7787 0.0049; neighbours 1 P at 1.52 Å, 1 Al at 1.85 Å
O ×8 at 0.6655 0.7140 0.5067; neighbours 1 H at 0.98 Å, 2 Al at 1.92–1.96 Å, 1 Fe at 2.15 Å
Volume 393.1 Å³ per formula unit, formation energy -2451 kcal/mol

Al2FeH18P2O18
Space group P1 (No. 1), 41 atoms in the conventional cell
Cell: a = 5.298 Å, b = 6.630 Å, c = 12.031 Å, α = 80.14 °, β = 85.49 °, γ = 67.56 °
Al ×1 at 0.9980 0.0024 0.5045; neighbours 6 O at 1.85–1.97 Å
Al ×1 at 0.4977 0.5023 0.5045; neighbours 6 O at 1.83–1.94 Å
Fe ×1 at 0.9972 0.9972 0.9895; neighbours 2 H at 1.48 Å, 2 O at 1.74 Å
P ×1 at 0.4618 0.0625 0.6427; neighbours 4 O at 1.50–1.60 Å
P ×1 at 0.5330 0.9426 0.3662; neighbours 4 O at 1.50–1.60 Å
H ×1 at 0.0075 0.6601 0.4699; neighbours 1 O at 0.97 Å
H ×1 at 0.9882 0.3448 0.5389; neighbours 1 O at 0.97 Å
H ×1 at 0.2965 0.3962 0.2397; neighbours 1 O at 0.97 Å
H ×1 at 0.7362 0.6139 0.7593; neighbours 1 O at 0.97 Å
H ×1 at 0.9242 0.4493 0.1801; neighbours 1 O at 0.98 Å
H ×1 at 0.1032 0.5513 0.8274; neighbours 1 O at 0.99 Å
H ×1 at 0.2823 0.4904 0.1121; neighbours 1 O at 0.98 Å
H ×1 at 0.7577 0.5184 0.8879; neighbours 1 O at 0.98 Å
H ×1 at 0.2875 0.6438 0.9417; neighbours 1 O at 0.98 Å
H ×1 at 0.7594 0.3454 0.0611; neighbours 1 O at 0.98 Å
H ×1 at 0.7527 0.9398 0.0118; neighbours 1 Fe at 1.48 Å
H ×1 at 0.9306 0.9954 0.8728; neighbours 1 Fe at 1.48 Å
H ×1 at 0.4627 0.0841 0.1920; neighbours 1 O at 0.98 Å
H ×1 at 0.5474 0.9196 0.8153; neighbours 1 O at 0.98 Å
H ×1 at 0.3642 0.3366 0.8316; neighbours 1 O at 0.97 Å
H ×1 at 0.6584 0.6579 0.1789; neighbours 1 O at 0.97 Å
H ×1 at 0.4087 0.5760 0.7057; neighbours 1 O at 1.00 Å
H ×1 at 0.6092 0.4224 0.3064; neighbours 1 O at 1.00 Å
O ×1 at 0.7577 0.9385 0.6161; neighbours 1 P at 1.50 Å, 1 Al at 1.88 Å
O ×1 at 0.2372 0.0675 0.3925; neighbours 1 P at 1.50 Å, 1 Al at 1.89 Å
O ×1 at 0.3488 0.3029 0.5878; neighbours 1 P at 1.52 Å, 1 Al at 1.90 Å
O ×1 at 0.6457 0.7026 0.4212; neighbours 1 P at 1.52 Å, 1 Al at 1.90 Å
O ×1 at 0.4378 0.0667 0.7756; neighbours 1 H at 0.98 Å, 1 P at 1.60 Å
O ×1 at 0.5588 0.9361 0.2336; neighbours 1 H at 0.98 Å, 1 P at 1.60 Å
O ×1 at 0.7201 0.0582 0.3920; neighbours 1 P at 1.54 Å, 1 Al at 1.97 Å
O ×1 at 0.2754 0.9465 0.6169; neighbours 1 P at 1.54 Å, 1 Al at 1.96 Å
O ×1 at 0.1499 0.7084 0.4855; neighbours 1 H at 0.97 Å, 2 Al at 1.83–1.85 Å
O ×1 at 0.8459 0.2962 0.5236; neighbours 1 H at 0.97 Å, 2 Al at 1.83–1.85 Å
O ×1 at 0.2585 0.3714 0.1665; neighbours 2 H at 0.97 Å
O ×1 at 0.7730 0.6399 0.8323; neighbours 2 H at 0.97 Å
O ×1 at 0.2502 0.7326 0.0027; neighbours 1 H at 0.98 Å, 1 Fe at 1.74 Å
O ×1 at 0.8430 0.2818 0.9937; neighbours 1 H at 0.98 Å, 1 Fe at 1.76 Å
O ×1 at 0.4660 0.4096 0.3636; neighbours 1 H at 1.00 Å, 1 Al at 1.94 Å
O ×1 at 0.5392 0.5949 0.6436; neighbours 1 H at 1.00 Å, 1 Al at 1.93 Å
O ×1 at 0.3045 0.4948 0.8306; neighbours 2 H at 0.97–0.99 Å
O ×1 at 0.7239 0.4991 0.1820; neighbours 2 H at 0.97 Å
Volume 384.7 Å³ per formula unit, formation energy -1345 kcal/mol

# Relaxed crystal structure (±0.7 kcal/mol per atom)

### Mg3AlFeSi3O12
Space group P2_1 (No. 4), 40 atoms in the conventional cell
Cell: a = 4.776 Å, b = 4.958 Å, c = 13.881 Å, β = 90.00 °
Mg ×2; neighbours 7 O at 2.00–2.43 Å
Mg ×2; neighbours 7 O at 2.00–2.42 Å
Mg ×2; neighbours 8 O at 2.01–2.44 Å
Al ×2; neighbours 6 O at 1.85–1.94 Å
Fe ×2; neighbours 8 O at 1.97–2.43 Å
Si ×2; neighbours 6 O at 1.74–1.81 Å
Si ×2; neighbours 6 O at 1.78–1.82 Å
Si ×2; neighbours 6 O at 1.72–1.85 Å
O ×2; neighbours 2 Si at 1.79 Å, 2 Mg at 2.01–2.10 Å
O ×2; neighbours 1 Si at 1.85 Å, 1 Al at 1.94 Å, 2 Fe at 1.97–2.04 Å
O ×2; neighbours 1 Si at 1.73 Å, 1 Al at 1.85 Å, 2 Mg at 2.01–2.42 Å, 1 Fe at 2.41 Å
O ×2; neighbours 2 Si at 1.78–1.81 Å, 3 Mg at 2.05–2.40 Å
O ×2; neighbours 2 Si at 1.79 Å, 3 Mg at 2.05–2.44 Å
O ×2; neighbours 1 Si at 1.72 Å, 1 Al at 1.85 Å, 2 Mg at 2.02–2.43 Å, 1 Fe at 2.43 Å
O ×2; neighbours 1 Si at 1.74 Å, 1 Al at 1.85 Å, 2 Mg at 2.00–2.07 Å
O ×2; neighbours 2 Si at 1.80–1.82 Å, 2 Mg at 2.00–2.09 Å
O ×2; neighbours 2 Si at 1.78 Å, 3 Mg at 2.06–2.37 Å
O ×2; neighbours 2 Si at 1.79 Å, 3 Mg at 2.05–2.38 Å
O ×2; neighbours 1 Si at 1.80 Å, 1 Al at 1.90 Å, 2 Fe at 2.02–2.21 Å
O ×2; neighbours 1 Si at 1.80 Å, 1 Al at 1.92 Å, 2 Fe at 2.03–2.21 Å
Volume 164.3 Å³ per formula unit, formation energy -1341 kcal/mol

# Crystal structures of Al2Fe3O9 (±2 kcal/mol)

a) Pna2_1, 138.8 Å³ per formula unit, relative energy 0.0 kcal/mol; a = 14.643 Å, b = 8.336 Å, c = 9.099 Å
   Al: 4 to 6 O at 1.74–2.11 Å
   Fe: 6 O at 1.72–2.33 Å
   O: 0 to 2 Al at 1.74–2.11 Å, 1 to 3 Fe at 1.72–2.33 Å
b) P1, 143.5 Å³ per formula unit, relative energy 31.0 kcal/mol; a = 5.242 Å, b = 5.486 Å, c = 10.976 Å, α = 87.4 °, β = 87.9 °, γ = 65.6 °
   Al: 5 O at 1.76–1.98 Å
   Fe: 6 to 7 O at 1.77–2.55 Å
   O: 0 to 3 Fe at 1.77–2.55 Å, 0 to 2 Al at 1.76–1.98 Å

# J6Fe11Al3 in I4cm (No. 108): J = La, Ce, Pr and Nd (±0.05 eV/atom)

| compound | a (Å) | c (Å) | volume per formula unit (Å³) | formation energy from the elements (eV/atom) |
| --- | --- | --- | --- | --- |
| La6Fe11Al3 | 8.172 | 23.892 | 398.9 | -0.097 |
| Ce6Fe11Al3 | 8.116 | 22.643 | 372.8 | -0.128 |
| Pr6Fe11Al3 | 8.118 | 23.098 | 380.6 | -0.122 |
| Nd6Fe11Al3 | 8.100 | 22.980 | 377.0 | -0.124 |

# Crystal structures of Li3Al2FeO6 (±1.9 kcal/mol)

a) P-1, 115.0 Å³ per formula unit, energy above the lowest 9.0 kcal/mol
   Li: 5 O at 1.95–2.17 Å
   Al: 5 O at 1.77–1.99 Å
   Fe: 5 O at 1.88–2.07 Å
   O: 1 to 2 Al at 1.77–1.99 Å, 0 to 1 Fe at 1.88–2.07 Å, 2 to 3 Li at 1.95–2.17 Å

b) P2_1/c, 115.7 Å³ per formula unit, energy above the lowest 16.3 kcal/mol
   Li: 5 O at 1.87–2.21 Å
   Al: 5 O at 1.72–2.00 Å
   Fe: 5 O at 1.86–2.02 Å
   O: 1 to 2 Al at 1.72–2.00 Å, 2 to 4 Li at 1.87–2.21 Å, 0 to 1 Fe at 1.86–2.02 Å

c) C2/m, 99.4 Å³ per formula unit, energy above the lowest 0.0 kcal/mol
   Li: 6 O at 2.05–2.15 Å
   Al: 6 O at 1.91 Å
   Fe: 6 O at 2.00 Å
   O: 2 Al at 1.91 Å, 1 Fe at 2.00 Å, 3 Li at 2.05–2.15 Å